## Polymorphs of Ga (computed, machine-learned potential, ±0.15 kcal/mol)

1) Cmce, 19.3 Å³ per formula unit, relative energy 0.0 kcal/mol; a = 4.493 Å, b = 7.634 Å, c = 4.498 Å
   Ga (0.500, 0.345, 0.919): 7 Ga at 2.48–2.77 Å
2) I-43d, 18.0 Å³ per formula unit, relative energy 0.7 kcal/mol; a = 6.005 Å
   Ga (0.125, 0.000, 0.750): 8 Ga at 2.81 Å
3) R-3m, 18.3 Å³ per formula unit, relative energy 0.5 kcal/mol; a = 9.078 Å, c = 16.894 Å
   Ga (0.536, 0.768, 0.090): 8 Ga at 2.57–3.04 Å
   Ga (0.800, 0.900, 0.180): 8 Ga at 2.57–2.96 Å
   Ga (0.679, 0.839, 0.937): 8 Ga at 2.74–2.96 Å
   Ga (0.000, 0.500, 0.000): 10 Ga at 2.75–2.87 Å
   Ga (0.000, 0.000, 0.000): 6 Ga at 2.74 Å
4) Fm-3m, 18.0 Å³ per formula unit, relative energy 0.7 kcal/mol; a = 4.161 Å
   Ga (0.000, 0.500, 0.500): 12 Ga at 2.94 Å

---

## Polymorphs of Ga2Fe2S5 (±6 kJ/mol)

A) P-3m1, 172.2 Å³ per formula unit, energy above the lowest 9.3 kJ/mol; a = 3.640 Å, c = 15.004 Å
   Ga (0.333, 0.667, 0.328): 4 S at 2.19–2.33 Å
   Fe (0.333, 0.667, 0.903): 6 S at 2.46–2.56 Å
   S (0.000, 0.000, 0.000): 6 Fe at 2.56 Å
   S (0.333, 0.667, 0.182): 1 Ga at 2.19 Å, 3 Fe at 2.46 Å
   S (0.333, 0.667, 0.605): 3 Ga at 2.33 Å

B) R-3m, 172.5 Å³ per formula unit, energy above the lowest 8.9 kJ/mol; a = 3.643 Å, c = 45.010 Å
   Ga (0.333, 0.667, 0.942): 4 S at 2.19–2.33 Å
   Fe (0.000, 0.000, 0.866): 6 S at 2.46–2.56 Å
   S (0.667, 0.333, 0.702): 3 Ga at 2.33 Å
   S (0.000, 0.000, 0.773): 1 Ga at 2.19 Å, 3 Fe at 2.46 Å
   S (0.667, 0.333, 0.833): 6 Fe at 2.56 Å

C) P6_3/mmc, 171.8 Å³ per formula unit, energy above the lowest 0.0 kJ/mol; a = 3.644 Å, c = 29.884 Å
   Ga (0.667, 0.333, 0.414): 4 S at 2.19–2.33 Å
   Fe (0.000, 0.000, 0.202): 6 S at 2.45–2.55 Å
   S (0.333, 0.667, 0.840): 1 Ga at 2.19 Å, 3 Fe at 2.45 Å
   S (0.333, 0.667, 0.447): 3 Ga at 2.33 Å
   S (0.667, 0.333, 0.750): 6 Fe at 2.55 Å

---

## Polymorphs of Ga2S3 (±0.8 kcal/mol)

a) P1, 99.2 Å³ per formula unit, relative energy 7.5 kcal/mol; a = 3.590 Å, b = 3.591 Å, c = 17.885 Å, α = 84.3 °, β = 84.3 °, γ = 60.0 °
   Ga: 4 to 6 S at 2.21–2.56 Å
   S: 3 to 4 Ga at 2.21–2.56 Å
b) Cc, 105.8 Å³ per formula unit, relative energy 0.0 kcal/mol; a = 6.349 Å, b = 11.120 Å, c = 6.329 Å, β = 108.8 °
   Ga: 4 S at 2.20–2.32 Å
   S: 2 to 3 Ga at 2.20–2.32 Å
c) Imm2, 105.9 Å³ per formula unit, relative energy 0.3 kcal/mol; a = 3.652 Å, b = 11.030 Å, c = 5.260 Å
   Ga: 4 S at 2.20–2.32 Å
   S: 2 to 3 Ga at 2.20–2.32 Å
d) Cc, 106.3 Å³ per formula unit, relative energy 0.0 kcal/mol; a = 11.090 Å, b = 6.386 Å, c = 7.017 Å, β = 121.2 °
   Ga: 4 S at 2.20–2.33 Å
   S: 2 to 3 Ga at 2.20–2.33 Å

---

## Polymorphs of Ga2TiO5 (±5 kJ/mol)

1) Cmcm, 87.7 Å³ per formula unit, relative energy 1.4 kJ/mol
   Ti: 6 O at 1.84–2.14 Å
   Ga: 6 O at 1.89–2.19 Å
   O: 1 to 2 Ti at 1.84–2.14 Å, 2 to 3 Ga at 1.89–2.19 Å

2) P2_1, 87.5 Å³ per formula unit, relative energy 0.0 kJ/mol
   Ti: 6 O at 1.82–2.16 Å
   Ga: 6 O at 1.88–2.24 Å
   O: 1 to 2 Ti at 1.82–2.16 Å, 2 to 3 Ga at 1.88–2.24 Å

3) C2/c, 80.1 Å³ per formula unit, relative energy 12.0 kJ/mol
   Ti: 6 O at 1.92–1.99 Å
   Ga: 6 O at 1.85–2.27 Å
   O: 1 to 2 Ti at 1.92–1.99 Å, 2 to 3 Ga at 1.85–2.27 Å

---

## Polymorphs of Ga3Ge (±7 meV/atom)

a) Pm-3m, 72.8 Å³ per formula unit, relative energy 0 meV/atom; a = 4.176 Å
   Ga (0.500, 0.000, 0.000): 4 Ge at 2.95 Å, 8 Ga at 2.95 Å
   Ge (0.500, 0.500, 0.500): 12 Ga at 2.95 Å
b) P6_3/mmc, 72.8 Å³ per formula unit, relative energy 8 meV/atom; a = 5.862 Å, c = 4.894 Å
   Ga (0.334, 0.167, 0.750): 8 Ga at 2.92–2.98 Å, 4 Ge at 2.93–2.97 Å
   Ge (0.667, 0.333, 0.250): 12 Ga at 2.93–2.97 Å

---

## Polymorphs of Ga3Si (±3 kJ/mol)

A) P6_3/mmc, 69.0 Å³ per formula unit, relative energy 2.9 kJ/mol; a = 5.752 Å, c = 4.817 Å
   Ga (0.338, 0.169, 0.750): 8 Ga at 2.84–2.94 Å, 4 Si at 2.88–2.91 Å
   Si (0.667, 0.333, 0.250): 12 Ga at 2.88–2.91 Å
B) Pm-3m, 68.9 Å³ per formula unit, relative energy 0.0 kJ/mol; a = 4.100 Å
   Ga (0.000, 0.500, 0.500): 8 Ga at 2.90 Å, 4 Si at 2.90 Å
   Si (0.000, 0.000, 0.000): 12 Ga at 2.90 Å
C) Fm-3m, 69.8 Å³ per formula unit, relative energy 8.5 kJ/mol; a = 6.537 Å
   Ga (0.750, 0.750, 0.250): 4 Si at 2.83 Å, 4 Ga at 2.83 Å
   Ga (0.000, 0.000, 0.500): 8 Ga at 2.83 Å
   Si (0.000, 0.000, 0.000): 8 Ga at 2.83 Å